## Crystal structures (calculated, ±5 kJ/mol per atom)

### Lu2Ir3Al9
Space group Cmcm (No. 63), 56 atoms in the conventional cell
Cell: a = 12.866 Å, b = 7.507 Å, c = 9.325 Å
Lu ×8 at 0.6616 0.6659 0.2500
Al ×4 at 0.5000 0.3717 0.2500
Al ×16 at 0.3324 0.3320 0.4251
Al ×8 at 0.5000 0.1673 0.9467
Al ×8 at 0.3945 0.0551 0.2500
Ir ×8 at 0.6723 0.0000 0.5000
Ir ×4 at 0.0000 0.0000 0.5000
Volume 225.2 Å³ per formula unit, formation energy -1168 kJ/mol

### Mg16IrAl12
Space group R3m (No. 160), 87 atoms in the conventional cell
Cell: a = 14.454 Å, c = 9.287 Å
Mg ×3 at 0.6667 0.3333 0.3469
Mg ×9 at 0.8040 0.6080 0.8777
Mg ×9 at 0.8810 0.7621 0.1151
Mg ×9 at 0.5850 0.1699 0.8555
Mg ×18 at 0.3529 0.9772 0.9663
Al ×9 at 0.7309 0.4618 0.6159
Al ×9 at 0.4645 0.9291 0.7240
Al ×18 at 0.6671 0.5142 0.1479
Ir ×3 at 0.6667 0.3333 0.0702
Volume 560.1 Å³ per formula unit, formation energy -162 kJ/mol
Same arrangement of atoms: Mg16PdAl12, Mg16PtAl12

### MgIr2Al
Space group Fm-3m (No. 225), 16 atoms in the conventional cell
Cell: a = 6.039 Å
Mg ×4 at 0.0000 0.0000 0.0000
Al ×4 at 0.5000 0.5000 0.5000
Ir ×8 at 0.2500 0.2500 0.2500
Volume 55.1 Å³ per formula unit, formation energy -252 kJ/mol
Same arrangement of atoms: PdAgAu2, TiCr2Re, Rh2ZnSn, LiRhTl2

### MnIrAl
Space group F-43m (No. 216), 12 atoms in the conventional cell
Cell: a = 5.890 Å
Mn ×4 at 0.5000 0.5000 0.5000
Al ×4 at 0.0000 0.0000 0.0000
Ir ×4 at 0.2500 0.2500 0.7500
Volume 51.1 Å³ per formula unit, formation energy -72 kJ/mol
Same arrangement of atoms: VPtSn, MgCuSb, NaCaAs, CrRhGe

### Nb6IrAl11
Space group P6_3/mcm (No. 193), 36 atoms in the conventional cell
Cell: a = 8.886 Å, c = 8.171 Å
Nb ×12 at 0.0000 0.6614 0.5651
Al ×12 at 0.4904 0.3290 0.2500
Al ×4 at 0.6667 0.3333 0.0000
Al ×6 at 0.0000 0.8343 0.2500
Ir ×2 at 0.0000 0.0000 0.0000
Volume 279.4 Å³ per formula unit, formation energy -761 kJ/mol

### Nb2IrAl3
Space group P6_3/mmc (No. 194), 12 atoms in the conventional cell
Cell: a = 5.154 Å, c = 7.993 Å
Nb ×4 at 0.6667 0.3333 0.9279
Al ×6 at 0.1694 0.3387 0.7500
Ir ×2 at 0.0000 0.0000 0.0000
Volume 91.9 Å³ per formula unit, formation energy -365 kJ/mol
Same arrangement of atoms: Mo2Ni3P, Ta2Co3Si, U2Mn3Si, W2Mn3Si